Crystal structures (computed, machine-learned potential, ±0.05 eV/atom)

### HfPtSi
Space group F-43m (No. 216), 12 atoms in the conventional cell
Cell: a = 5.978 Å
Hf ×4 at 0.5000 0.0000 0.0000; neighbours 4 Si at 2.59 Å, 6 Pt at 2.99 Å, 12 Hf at 4.23 Å
Si ×4 at 0.7500 0.7500 0.7500; neighbours 4 Hf at 2.59 Å, 4 Pt at 2.59 Å
Pt ×4 at 0.0000 0.5000 0.5000; neighbours 4 Si at 2.59 Å, 6 Hf at 2.99 Å
Volume 53.4 Å³ per formula unit, formation energy -0.590 eV/atom

### HfPtSn
Space group F-43m (No. 216), 12 atoms in the conventional cell
Cell: a = 6.432 Å
Hf ×4 at 0.2500 0.2500 0.2500; neighbours 4 Pt at 2.79 Å, 4 Sn at 2.79 Å
Sn ×4 at 0.5000 0.5000 0.5000; neighbours 4 Hf at 2.79 Å, 6 Pt at 3.22 Å
Pt ×4 at 0.0000 0.0000 0.0000; neighbours 4 Hf at 2.79 Å, 6 Sn at 3.22 Å
Volume 66.5 Å³ per formula unit, formation energy -0.217 eV/atom

### Hf2TcPt
Space group P4/mmm (No. 123), 4 atoms in the conventional cell
Cell: a = 4.533 Å, c = 3.376 Å
Hf ×2 at 0.0000 0.5000 0.0000; neighbours 4 Pt at 2.83 Å, 4 Tc at 2.83 Å, 6 Hf at 3.21–3.38 Å
Tc ×1 at 0.0000 0.0000 0.5000; neighbours 8 Hf at 2.83 Å, 4 Pt at 3.21 Å, 2 Tc at 3.38 Å
Pt ×1 at 0.5000 0.5000 0.5000; neighbours 8 Hf at 2.83 Å, 4 Tc at 3.21 Å, 2 Pt at 3.38 Å
Volume 69.4 Å³ per formula unit, formation energy -0.836 eV/atom

### Rb2HfS4
Space group Pbca (No. 61), 56 atoms in the conventional cell
Cell: a = 6.676 Å, b = 23.462 Å, c = 9.726 Å
Rb ×8 at 0.8076 0.5342 0.8560; neighbours 8 S at 3.15–4.10 Å
Rb ×8 at 0.0466 0.6980 0.9289; neighbours 10 S at 3.27–4.05 Å
Hf ×8 at 0.5367 0.8686 0.6732; neighbours 6 S at 2.48–2.58 Å
S ×8 at 0.5526 0.8405 0.4173; neighbours 1 S at 2.11 Å, 1 Hf at 2.58 Å, 5 Rb at 3.42–3.66 Å
S ×8 at 0.3734 0.9127 0.4591; neighbours 1 S at 2.11 Å, 1 Hf at 2.57 Å, 5 Rb at 3.31–4.10 Å
S ×8 at 0.2707 0.7970 0.7278; neighbours 2 Hf at 2.49 Å, 4 Rb at 3.27–3.81 Å
S ×8 at 0.1486 0.0682 0.3324; neighbours 2 Hf at 2.48–2.57 Å, 4 Rb at 3.15–4.05 Å
Volume 190.4 Å³ per formula unit, formation energy -1.508 eV/atom

### Hf21Re25
Space group R-3c (No. 167), 276 atoms in the conventional cell
Cell: a = 25.594 Å, c = 8.683 Å
Hf ×18 at 0.0282 0.3615 0.9167; neighbours 4 Re at 2.87–2.92 Å, 10 Hf at 3.10–4.08 Å
Hf ×36 at 0.1044 0.6684 0.1202; neighbours 7 Re at 2.91–3.03 Å, 7 Hf at 3.07–3.54 Å
Hf ×36 at 0.0001 0.1160 0.4352; neighbours 12 Re at 3.02–3.14 Å, 4 Hf at 3.07–3.22 Å
Hf ×36 at 0.8704 0.6468 0.5844; neighbours 8 Re at 2.93–3.22 Å, 7 Hf at 2.93–4.08 Å
Re ×6 at 0.6667 0.3333 0.8333; neighbours 6 Re at 2.68 Å, 6 Hf at 3.02 Å
Re ×18 at 0.7278 0.3945 0.5833; neighbours 6 Re at 2.59–2.71 Å, 6 Hf at 3.03–3.07 Å
Re ×18 at 0.1103 0.7770 0.5833; neighbours 4 Re at 2.64–2.69 Å, 8 Hf at 2.92–3.05 Å
Re ×36 at 0.2137 0.7249 0.9165; neighbours 5 Re at 2.58–2.64 Å, 7 Hf at 3.00–3.14 Å
Re ×36 at 0.0585 0.2346 0.2529; neighbours 5 Re at 2.59–2.64 Å, 7 Hf at 2.87–3.22 Å
Re ×36 at 0.7853 0.5690 0.8341; neighbours 5 Re at 2.64–2.69 Å, 7 Hf at 2.96–3.10 Å
Volume 821.0 Å³ per formula unit, formation energy -0.389 eV/atom

### Hf5Re24
Space group I-43m (No. 217), 58 atoms in the conventional cell
Cell: a = 9.693 Å
Hf ×8 at 0.8145 0.1855 0.1855; neighbours 15 Re at 2.76–3.21 Å, 1 Hf at 3.11 Å
Hf ×2 at 0.0000 0.0000 0.0000; neighbours 12 Re at 3.03 Å, 4 Hf at 3.11 Å
Re ×24 at 0.6405 0.0368 0.6405; neighbours 11 Re at 2.53–2.91 Å, 2 Hf at 2.76–3.21 Å
Re ×24 at 0.5914 0.7846 0.5914; neighbours 8 Re at 2.51–2.88 Å, 4 Hf at 2.99–3.07 Å
Volume 455.3 Å³ per formula unit, formation energy -0.248 eV/atom

### Hf2ReRu
Space group P4/mmm (No. 123), 4 atoms in the conventional cell
Cell: a = 4.584 Å, c = 3.222 Å
Hf ×2 at 0.5000 0.0000 0.0000; neighbours 4 Ru at 2.80 Å, 4 Re at 2.80 Å, 6 Hf at 3.22–3.24 Å
Re ×1 at 0.0000 0.0000 0.5000; neighbours 8 Hf at 2.80 Å, 2 Re at 3.22 Å, 4 Ru at 3.24 Å
Ru ×1 at 0.5000 0.5000 0.5000; neighbours 8 Hf at 2.80 Å, 2 Ru at 3.22 Å, 4 Re at 3.24 Å
Volume 67.7 Å³ per formula unit, formation energy -0.562 eV/atom

### Hf9Re4S
Space group Cmcm (No. 63), 56 atoms in the conventional cell
Cell: a = 8.644 Å, b = 14.626 Å, c = 8.482 Å
Hf ×8 at 0.5000 0.8022 0.9425; neighbours 1 S at 2.72 Å, 4 Re at 2.90–3.01 Å
Hf ×16 at 0.2893 0.5985 0.9472; neighbours 1 S at 2.60 Å, 4 Re at 2.86–3.01 Å, 1 Hf at 3.02 Å
Hf ×4 at 0.5000 0.4609 0.7500; neighbours 1 S at 2.82 Å, 2 Re at 2.91 Å
Hf ×8 at 0.3223 0.2749 0.7500; neighbours 2 Re at 2.84 Å, 1 S at 3.30 Å
Re ×4 at 0.5000 0.1112 0.7500; neighbours 4 Re at 2.67–2.81 Å, 8 Hf at 2.85–3.01 Å
Re ×8 at 0.8359 0.4449 0.7500; neighbours 4 Re at 2.68–2.84 Å, 8 Hf at 2.84–3.01 Å
Re ×4 at 0.5000 0.0000 0.0000; neighbours 6 Re at 2.67 Å, 6 Hf at 2.92 Å
S ×4 at 0.5000 0.6537 0.7500; neighbours 9 Hf at 2.60–3.30 Å
Volume 268.1 Å³ per formula unit, formation energy -0.476 eV/atom